Relaxed crystal structures (calculated, ±1.2 kcal/mol per atom)

Co2NiGa
Space group P4/mmm (No. 123), 4 atoms in the conventional cell
Cell: a = 2.874 Å, c = 5.513 Å
Ga ×1 at 0.0000 0.0000 0.5000; neighbours 8 Co at 2.48 Å, 2 Ni at 2.76 Å, 4 Ga at 2.87 Å
Co ×2 at 0.5000 0.5000 0.7583; neighbours 4 Ni at 2.43 Å, 4 Ga at 2.48 Å, 6 Co at 2.66–2.87 Å
Ni ×1 at 0.0000 0.0000 0.0000; neighbours 8 Co at 2.43 Å, 2 Ga at 2.76 Å, 4 Ni at 2.87 Å
Volume 45.5 Å³ per formula unit, formation energy -6 kcal/mol
Same arrangement of atoms: TiCo2Al, MnRh2Al, MgAg2Cd, LiPt2Zn

ZnFe2P3O12
Space group Pm (No. 6), 72 atoms in the conventional cell
Cell: a = 4.776 Å, b = 5.787 Å, c = 29.223 Å, β = 91.07 °
Zn ×1 at 0.5815 0.0000 0.9302; neighbours 6 O at 1.97–2.28 Å
Zn ×1 at 0.0378 0.5000 0.9133; neighbours 6 O at 1.92–2.19 Å
Zn ×1 at 0.5757 0.0000 0.5925; neighbours 6 O at 1.96–2.31 Å
Zn ×1 at 0.5735 0.0000 0.2611; neighbours 6 O at 1.95–2.31 Å
Fe ×1 at 0.9503 0.0000 0.7560; neighbours 6 O at 1.88–2.14 Å
Fe ×1 at 0.4526 0.5000 0.7406; neighbours 6 O at 1.88–2.11 Å
Fe ×1 at 0.0753 0.5000 0.5714; neighbours 6 O at 1.80–2.15 Å
Fe ×1 at 0.9492 0.0000 0.4243; neighbours 6 O at 1.88–2.12 Å
Fe ×1 at 0.4429 0.5000 0.4081; neighbours 6 O at 1.91–2.14 Å
Fe ×1 at 0.0735 0.5000 0.2401; neighbours 6 O at 1.81–2.16 Å
Fe ×1 at 0.9399 0.0000 0.0932; neighbours 6 O at 1.87–2.11 Å
Fe ×1 at 0.4338 0.5000 0.0760; neighbours 6 O at 1.85–2.19 Å
P ×1 at 0.6049 0.5000 0.9721; neighbours 4 O at 1.50–1.56 Å
P ×1 at 0.0840 0.0000 0.8620; neighbours 4 O at 1.48–1.56 Å
P ×1 at 0.9087 0.5000 0.8014; neighbours 4 O at 1.49–1.58 Å
P ×1 at 0.3932 0.0000 0.6953; neighbours 4 O at 1.49–1.57 Å
P ×1 at 0.6308 0.5000 0.6318; neighbours 4 O at 1.50–1.57 Å
P ×1 at 0.0854 0.0000 0.5292; neighbours 4 O at 1.49–1.57 Å
P ×1 at 0.9008 0.5000 0.4686; neighbours 4 O at 1.50–1.55 Å
P ×1 at 0.3877 0.0000 0.3637; neighbours 4 O at 1.49–1.58 Å
P ×1 at 0.6280 0.5000 0.3007; neighbours 4 O at 1.51–1.56 Å
P ×1 at 0.0828 0.0000 0.1979; neighbours 4 O at 1.49–1.58 Å
P ×1 at 0.8963 0.5000 0.1374; neighbours 4 O at 1.50–1.56 Å
P ×1 at 0.3774 0.0000 0.0325; neighbours 4 O at 1.48–1.58 Å
O ×1 at 0.3116 0.0000 0.9828; neighbours 1 P at 1.48 Å, 1 Zn at 2.02 Å
O ×1 at 0.2933 0.5000 0.9649; neighbours 1 P at 1.50 Å, 1 Zn at 1.92 Å
O ×2 at 0.7549 0.2933 0.9505; neighbours 1 P at 1.54 Å, 2 Zn at 1.97–2.12 Å
O ×2 at 0.2512 0.8076 0.8880; neighbours 1 P at 1.56 Å, 2 Zn at 2.19–2.28 Å
O ×1 at 0.7782 0.0000 0.8698; neighbours 1 P at 1.48 Å, 1 Zn at 2.02 Å
O ×1 at 0.8587 0.5000 0.8517; neighbours 1 P at 1.49 Å, 1 Zn at 1.98 Å
O ×1 at 0.1570 0.0000 0.8115; neighbours 1 P at 1.52 Å, 1 Fe at 1.88 Å
O ×1 at 0.2193 0.5000 0.7917; neighbours 1 P at 1.52 Å, 1 Fe at 1.88 Å
O ×2 at 0.7569 0.2963 0.7752; neighbours 1 P at 1.58 Å, 2 Fe at 2.03–2.11 Å
O ×2 at 0.2503 0.7944 0.7211; neighbours 1 P at 1.57 Å, 2 Fe at 2.03–2.14 Å
O ×1 at 0.7072 0.0000 0.7045; neighbours 1 P at 1.52 Å, 1 Fe at 1.89 Å
O ×1 at 0.6489 0.5000 0.6832; neighbours 1 P at 1.50 Å, 1 Fe at 1.94 Å
O ×1 at 0.3288 0.0000 0.6451; neighbours 1 P at 1.49 Å, 1 Zn at 1.96 Å
O ×1 at 0.3085 0.5000 0.6205; neighbours 1 P at 1.57 Å, 1 Fe at 1.80 Å
O ×2 at 0.7802 0.2971 0.6090; neighbours 1 P at 1.53 Å, 1 Zn at 2.03 Å, 1 Fe at 2.15 Å
O ×2 at 0.2348 0.2104 0.5536; neighbours 1 P at 1.57 Å, 1 Fe at 1.92 Å, 1 Zn at 2.31 Å
O ×1 at 0.7762 0.0000 0.5344; neighbours 1 P at 1.49 Å, 1 Zn at 1.96 Å
O ×1 at 0.8423 0.5000 0.5203; neighbours 1 P at 1.54 Å, 1 Fe at 1.85 Å
O ×1 at 0.1663 0.0000 0.4791; neighbours 1 P at 1.52 Å, 1 Fe at 1.89 Å
O ×1 at 0.2115 0.5000 0.4613; neighbours 1 P at 1.50 Å, 1 Fe at 1.92 Å
O ×2 at 0.7482 0.2954 0.4444; neighbours 1 P at 1.55 Å, 2 Fe at 2.05–2.14 Å
O ×2 at 0.2434 0.7942 0.3896; neighbours 1 P at 1.58 Å, 2 Fe at 2.02–2.12 Å
O ×1 at 0.7002 0.0000 0.3735; neighbours 1 P at 1.51 Å, 1 Fe at 1.88 Å
O ×1 at 0.6474 0.5000 0.3525; neighbours 1 P at 1.51 Å, 1 Fe at 1.91 Å
O ×1 at 0.3234 0.0000 0.3137; neighbours 1 P at 1.49 Å, 1 Zn at 1.96 Å
O ×1 at 0.3075 0.5000 0.2896; neighbours 1 P at 1.56 Å, 1 Fe at 1.81 Å
O ×2 at 0.7785 0.2964 0.2784; neighbours 1 P at 1.53 Å, 1 Zn at 2.03 Å, 1 Fe at 2.16 Å
O ×2 at 0.2324 0.2103 0.2224; neighbours 1 P at 1.58 Å, 1 Fe at 1.92 Å, 1 Zn at 2.31 Å
O ×1 at 0.7738 0.0000 0.2034; neighbours 1 P at 1.49 Å, 1 Zn at 1.95 Å
O ×1 at 0.8404 0.5000 0.1897; neighbours 1 P at 1.56 Å, 1 Fe at 1.83 Å
O ×1 at 0.1629 0.0000 0.1478; neighbours 1 P at 1.52 Å, 1 Fe at 1.90 Å
O ×1 at 0.2071 0.5000 0.1303; neighbours 1 P at 1.50 Å, 1 Fe at 1.94 Å
O ×2 at 0.7425 0.2941 0.1144; neighbours 1 P at 1.55 Å, 2 Fe at 2.05–2.19 Å
O ×2 at 0.2348 0.7946 0.0591; neighbours 1 P at 1.58 Å, 2 Fe at 2.01–2.11 Å
O ×1 at 0.6903 0.0000 0.0431; neighbours 1 P at 1.52 Å, 1 Fe at 1.87 Å
O ×1 at 0.6567 0.5000 0.0250; neighbours 1 P at 1.56 Å, 1 Fe at 1.85 Å
Volume 201.9 Å³ per formula unit, formation energy -864 kcal/mol

TlRe3Se4Cl2
Space group P-1 (No. 2), 20 atoms in the conventional cell
Cell: a = 6.552 Å, b = 8.739 Å, c = 8.824 Å, α = 85.15 °, β = 82.31 °, γ = 69.09 °
Tl ×2 at 0.1901 0.6420 0.4694; neighbours 4 Cl at 3.03–3.39 Å, 4 Se at 3.36–3.80 Å
Re ×2 at 0.2715 0.9216 0.0239; neighbours 5 Se at 2.50–2.62 Å, 4 Re at 2.61 Å
Re ×2 at 0.3222 0.1853 0.1056; neighbours 1 Cl at 2.42 Å, 4 Se at 2.50–2.52 Å, 4 Re at 2.61–2.65 Å
Re ×2 at 0.4089 0.1036 0.8149; neighbours 1 Cl at 2.42 Å, 4 Se at 2.51 Å, 4 Re at 2.61–2.65 Å
Se ×2 at 0.9772 0.7827 0.0581; neighbours 4 Re at 2.51–2.62 Å
Se ×2 at 0.5388 0.6463 0.1005; neighbours 3 Re at 2.52 Å, 1 Tl at 3.72 Å
Se ×2 at 0.3613 0.8440 0.7498; neighbours 3 Re at 2.50–2.52 Å, 1 Tl at 3.66 Å
Se ×2 at 0.1959 0.9994 0.2998; neighbours 3 Re at 2.52 Å, 2 Tl at 3.36–3.80 Å
Cl ×2 at 0.0853 0.4238 0.2432; neighbours 1 Re at 2.42 Å, 2 Tl at 3.05–3.17 Å
Cl ×2 at 0.7065 0.7578 0.4251; neighbours 1 Re at 2.42 Å, 2 Tl at 3.03–3.39 Å
Volume 233.7 Å³ per formula unit, formation energy -150 kcal/mol

AgSr2Cu2AlO7
Space group Cm (No. 8), 52 atoms in the conventional cell
Cell: a = 7.291 Å, b = 7.648 Å, c = 11.938 Å, β = 107.75 °
Sr ×2 at 0.1384 0.5000 0.2984; neighbours 10 O at 2.50–3.33 Å
Sr ×2 at 0.8412 0.5000 0.7035; neighbours 10 O at 2.53–3.32 Å
Sr ×2 at 0.6385 0.5000 0.2969; neighbours 10 O at 2.53–3.32 Å
Sr ×2 at 0.3394 0.5000 0.7020; neighbours 10 O at 2.50–3.34 Å
Al ×2 at 0.9881 0.0000 0.0015; neighbours 4 O at 1.81 Å
Al ×2 at 0.9882 0.5000 0.9989; neighbours 4 O at 1.81 Å
Cu ×4 at 0.8006 0.2503 0.1221; neighbours 5 O at 1.92–2.30 Å
Cu ×4 at 0.1779 0.7502 0.8783; neighbours 5 O at 1.92–2.30 Å
Ag ×4 at 0.0000 0.7505 0.5002; neighbours 4 O at 1.98–2.01 Å
O ×2 at 0.0674 0.5000 0.5002; neighbours 2 Ag at 1.98 Å, 4 Sr at 2.61–3.32 Å
O ×2 at 0.5710 0.5000 0.5001; neighbours 2 Ag at 1.98 Å, 4 Sr at 2.62–3.34 Å
O ×2 at 0.8660 0.5000 0.1104; neighbours 1 Al at 1.81 Å, 2 Cu at 1.98 Å, 2 Sr at 2.50–3.16 Å
O ×4 at 0.9349 0.3244 0.8921; neighbours 1 Al at 1.81 Å, 2 Cu at 1.92 Å, 2 Sr at 2.53–3.29 Å
O ×4 at 0.0438 0.8244 0.1083; neighbours 1 Al at 1.81 Å, 2 Cu at 1.92 Å, 2 Sr at 2.53–3.29 Å
O ×2 at 0.2544 0.5000 0.8901; neighbours 1 Al at 1.81 Å, 2 Cu at 1.99 Å, 2 Sr at 2.50–3.15 Å
O ×2 at 0.2246 0.5000 0.1076; neighbours 1 Al at 1.81 Å, 2 Cu at 1.99 Å, 2 Sr at 2.54–3.17 Å
O ×2 at 0.6156 0.5000 0.8927; neighbours 1 Al at 1.81 Å, 2 Cu at 1.98 Å, 2 Sr at 2.54–3.17 Å
O ×4 at 0.8994 0.7504 0.3239; neighbours 1 Ag at 2.01 Å, 1 Cu at 2.30 Å, 4 Sr at 2.65–2.67 Å
O ×4 at 0.0749 0.2495 0.6764; neighbours 1 Ag at 2.01 Å, 1 Cu at 2.30 Å, 4 Sr at 2.65–2.67 Å
Volume 158.5 Å³ per formula unit, formation energy -559 kcal/mol

---

MnH12C2N2Cl4
Space group P4_2/ncm (No. 138), 84 atoms in the conventional cell, origin choice 2
Cell: a = 7.189 Å, c = 19.187 Å
Mn ×4 at 0.5000 0.0000 0.5000; neighbours 6 Cl at 2.49–2.57 Å
H ×16 at 0.0023 0.6590 0.8929; neighbours 1 N at 1.03 Å
H ×8 at 0.4490 0.4490 0.7233; neighbours 1 C at 1.08 Å
H ×8 at 0.5559 0.9441 0.0798; neighbours 1 N at 1.03 Å
H ×16 at 0.8217 0.9986 0.6950; neighbours 1 C at 1.09 Å
C ×8 at 0.5316 0.9684 0.1875; neighbours 3 H at 1.08 Å, 1 N at 1.48 Å
N ×8 at 0.9805 0.5195 0.8847; neighbours 3 H at 1.03 Å, 1 C at 1.48 Å
Cl ×8 at 0.4677 0.0323 0.6288; neighbours 1 Mn at 2.49 Å
Cl ×4 at 0.7500 0.2500 0.0000; neighbours 2 Mn at 2.54 Å
Cl ×4 at 0.2500 0.2500 0.9803; neighbours 2 Mn at 2.57 Å
Volume 247.9 Å³ per formula unit, formation energy -310 kcal/mol

---

BaMgBi2O5
Space group P1 (No. 1), 9 atoms in the conventional cell
Cell: a = 5.341 Å, b = 5.615 Å, c = 5.807 Å, α = 99.10 °, β = 91.41 °, γ = 93.31 °
Ba ×1 at 0.9562 0.7540 0.7302; neighbours 7 O at 2.57–3.34 Å
Mg ×1 at 0.8463 0.2676 0.0821; neighbours 4 O at 1.92–1.98 Å
Bi ×1 at 0.3875 0.2604 0.6263; neighbours 3 O at 2.05–2.09 Å
Bi ×1 at 0.5148 0.7119 0.2186; neighbours 4 O at 2.02–2.40 Å
O ×1 at 0.4877 0.9035 0.6004; neighbours 2 Bi at 2.09–2.32 Å, 2 Ba at 2.81–3.06 Å
O ×1 at 0.6323 0.4360 0.8846; neighbours 1 Mg at 1.98 Å, 2 Bi at 2.05–2.40 Å, 1 Ba at 2.69 Å
O ×1 at 0.1169 0.2261 0.8650; neighbours 1 Mg at 1.94 Å, 1 Bi at 2.05 Å, 2 Ba at 2.73–3.34 Å
O ×1 at 0.7643 0.4999 0.3529; neighbours 1 Mg at 1.95 Å, 1 Bi at 2.06 Å, 1 Ba at 2.57 Å
O ×1 at 0.7941 0.9407 0.1400; neighbours 1 Mg at 1.92 Å, 1 Bi at 2.02 Å, 1 Ba at 2.63 Å
Volume 171.6 Å³ per formula unit, formation energy -404 kcal/mol